## Relaxed crystal structures (computed, ±5 kJ/mol per atom)

### CeOs2Si2
Space group I4/mmm (No. 139), 10 atoms in the conventional cell
Cell: a = 4.173 Å, c = 9.772 Å
Ce ×2 at 0.0000 0.0000 0.0000; neighbours 8 Os at 3.21 Å, 10 Si at 3.21–3.61 Å, 4 Ce at 4.17 Å
Si ×4 at 0.5000 0.5000 0.1301; neighbours 4 Os at 2.39 Å, 1 Si at 2.54 Å, 5 Ce at 3.21–3.61 Å
Os ×4 at 0.0000 0.5000 0.2500; neighbours 4 Si at 2.39 Å, 4 Os at 2.95 Å, 4 Ce at 3.21 Å
Volume 85.1 Å³ per formula unit, formation energy -348 kJ/mol
Same arrangement of atoms: SmFe2Si2, PrCo2P2, HoNi2Si2, GdNi2Ge2

---

### CeP
Space group Fm-3m (No. 225), 8 atoms in the conventional cell
Cell: a = 5.905 Å
Ce ×4 at 0.0000 0.0000 0.5000; neighbours 6 P at 2.95 Å, 12 Ce at 4.18 Å
P ×4 at 0.0000 0.5000 0.5000; neighbours 6 Ce at 2.95 Å
Volume 51.5 Å³ per formula unit, formation energy -334 kJ/mol
Same arrangement of atoms: YbTe, TcB, RbB, WC

---

### CeP2
Space group P2_1/c (No. 14), 12 atoms in the conventional cell
Cell: a = 4.047 Å, b = 6.527 Å, c = 10.119 Å, β = 105.77 °
Ce ×4 at 0.0801 0.6821 0.8596; neighbours 10 P at 2.91–3.83 Å, 6 Ce at 3.89–4.48 Å
P ×4 at 0.5364 0.1611 0.3356; neighbours 1 P at 2.22 Å, 5 Ce at 2.91–3.10 Å
P ×4 at 0.6971 0.6209 0.5471; neighbours 2 P at 2.22–2.26 Å, 5 Ce at 2.99–3.83 Å
Volume 64.3 Å³ per formula unit, formation energy -352 kJ/mol

---

### Ce6Pd6P17
Space group I-43m (No. 217), 58 atoms in the conventional cell
Cell: a = 10.316 Å
Ce ×12 at 0.0000 0.2854 0.0000; neighbours 9 P at 2.94–3.42 Å, 4 Pd at 3.40 Å, 5 Ce at 4.16–4.43 Å
P ×24 at 0.2112 0.2112 0.5710; neighbours 1 P at 2.20 Å, 2 Pd at 2.33 Å, 3 Ce at 3.07–3.42 Å
P ×8 at 0.7161 0.7161 0.2839; neighbours 3 P at 2.20 Å, 3 Ce at 3.23 Å
P ×2 at 0.5000 0.5000 0.5000; neighbours 6 Ce at 2.94 Å
Pd ×12 at 0.5000 0.2500 0.0000; neighbours 4 P at 2.33 Å, 4 Ce at 3.40 Å
Volume 549.0 Å³ per formula unit, formation energy -2782 kJ/mol
Same arrangement of atoms: La6Ni6P17, La6Pd6P17, Ce6Ni6P17

---

### CePt2P2
Space group I4/mmm (No. 139), 20 atoms in the conventional cell
Cell: a = 4.250 Å, c = 19.183 Å
Ce ×4 at 0.0000 0.0000 0.3736; neighbours 8 P at 3.18 Å, 9 Pt at 3.22–3.47 Å, 5 Ce at 4.25–4.85 Å
P ×4 at 0.0000 0.0000 0.0703; neighbours 5 Pt at 2.35–2.52 Å, 4 Ce at 3.19 Å
P ×4 at 0.0000 0.5000 0.2500; neighbours 4 Pt at 2.39 Å, 4 Ce at 3.18 Å
Pt ×4 at 0.0000 0.0000 0.1928; neighbours 5 P at 2.35–2.39 Å, 5 Ce at 3.26–3.47 Å
Pt ×4 at 0.0000 0.5000 0.0000; neighbours 4 P at 2.52 Å, 4 Pt at 3.01 Å, 4 Ce at 3.22 Å
Volume 86.6 Å³ per formula unit, formation energy -502 kJ/mol
Same arrangement of atoms: NdPt2P2, PrPt2P2

---

### Rb3CeP2Se8
Space group P2_1/c (No. 14), 56 atoms in the conventional cell
Cell: a = 9.757 Å, b = 17.722 Å, c = 10.133 Å, β = 92.96 °
Rb ×4 at 0.8805 0.7106 0.8763; neighbours 9 Se at 3.44–4.22 Å
Rb ×4 at 0.7410 0.0441 0.5186; neighbours 9 Se at 3.40–4.39 Å
Rb ×4 at 0.4011 0.7876 0.8601; neighbours 9 Se at 3.40–4.42 Å
Ce ×4 at 0.7634 0.5146 0.4844; neighbours 8 Se at 3.00–3.28 Å
P ×4 at 0.9992 0.5983 0.2640; neighbours 4 Se at 2.17–2.22 Å
P ×4 at 0.5264 0.5975 0.7223; neighbours 4 Se at 2.16–2.23 Å
Se ×4 at 0.4632 0.9749 0.8241; neighbours 1 P at 2.23 Å, 2 Ce at 3.10–3.28 Å, 3 Rb at 3.40–4.39 Å
Se ×4 at 0.3337 0.1601 0.9021; neighbours 1 P at 2.20 Å, 1 Ce at 3.00 Å, 4 Rb at 3.54–4.42 Å
Se ×4 at 0.0732 0.4825 0.2344; neighbours 1 P at 2.20 Å, 1 Ce at 3.19 Å, 3 Rb at 3.40–3.84 Å
Se ×4 at 0.5753 0.6212 0.9288; neighbours 1 P at 2.16 Å, 4 Rb at 3.44–3.46 Å
Se ×4 at 0.8966 0.3136 0.8417; neighbours 1 P at 2.17 Å, 4 Rb at 3.49–3.67 Å
Se ×4 at 0.0255 0.8865 0.9816; neighbours 1 P at 2.22 Å, 2 Ce at 3.07–3.10 Å, 2 Rb at 3.56–4.30 Å
Se ×4 at 0.7753 0.8949 0.7304; neighbours 1 P at 2.20 Å, 1 Ce at 3.04 Å, 4 Rb at 3.41–4.38 Å
Se ×4 at 0.3140 0.8701 0.1611; neighbours 1 P at 2.21 Å, 1 Ce at 3.03 Å, 3 Rb at 3.52–3.65 Å
Volume 437.4 Å³ per formula unit, formation energy -1463 kJ/mol

---

### Ce2Rh3P3
Space group R-3m (No. 166), 24 atoms in the conventional cell
Cell: a = 3.992 Å, c = 31.093 Å
Ce ×6 at 0.6667 0.3333 0.5845; neighbours 7 P at 2.87–3.55 Å, 7 Rh at 3.00–3.50 Å, 6 Ce at 3.99 Å
P ×6 at 0.6667 0.3333 0.4702; neighbours 3 Rh at 2.48 Å, 4 Ce at 2.87–3.55 Å
P ×3 at 0.6667 0.3333 0.3333; neighbours 6 Rh at 2.39 Å, 6 Ce at 3.44 Å
Rh ×6 at 0.0000 0.0000 0.3539; neighbours 3 P at 2.39 Å, 3 Rh at 2.64 Å, 4 Ce at 3.00–3.19 Å
Rh ×3 at 0.0000 0.0000 0.5000; neighbours 6 P at 2.48 Å, 6 Ce at 3.50 Å
Volume 143.0 Å³ per formula unit, formation energy -789 kJ/mol
Same arrangement of atoms: Ce2Pt3Si3, Pr2Pt3Si3, Sm2Pt3Si3, Tb2Pt3Si3

---

### CeRh2P2
Space group P4/nmm (No. 129), 10 atoms in the conventional cell, origin choice 2
Cell: a = 4.135 Å, c = 9.512 Å
Ce ×2 at 0.2500 0.2500 0.7433; neighbours 9 P at 3.10–3.76 Å, 9 Rh at 3.18–3.38 Å, 4 Ce at 4.13 Å
P ×2 at 0.2500 0.2500 0.1383; neighbours 5 Rh at 2.37–2.45 Å, 5 Ce at 3.13–3.76 Å
P ×2 at 0.7500 0.2500 0.5000; neighbours 4 Rh at 2.33 Å, 4 Ce at 3.10 Å
Rh ×2 at 0.2500 0.2500 0.3875; neighbours 5 P at 2.33–2.37 Å, 5 Ce at 3.18–3.38 Å
Rh ×2 at 0.7500 0.2500 0.0000; neighbours 4 P at 2.45 Å, 4 Rh at 2.92 Å, 4 Ce at 3.20 Å
Volume 81.3 Å³ per formula unit, formation energy -582 kJ/mol
Same arrangement of atoms: CeAu2Al2, NdPt2Ge2, ThCo2P2, CePt2Ge2

## Relaxed crystal structures (±1.5 kcal/mol per atom)

### CeRu4P12
Space group Im-3 (No. 204), 34 atoms in the conventional cell
Cell: a = 8.026 Å
Ce ×2 at 0.5000 0.5000 0.5000
P ×24 at 0.6425 0.0000 0.1438
Ru ×8 at 0.7500 0.2500 0.2500
Volume 258.5 Å³ per formula unit, formation energy -292 kcal/mol
Same arrangement of atoms: ThOs4As12, NdPt4Ge12, EuOs4Sb12, YbCo4P12

---

### CeRu2P2
Space group I4/mmm (No. 139), 10 atoms in the conventional cell
Cell: a = 4.046 Å, c = 9.860 Å
Ce ×2 at 0.5000 0.5000 0.5000
P ×4 at 0.5000 0.5000 0.8708
Ru ×4 at 0.5000 0.0000 0.7500
Volume 80.7 Å³ per formula unit, formation energy -125 kcal/mol
Same arrangement of atoms: EuNi2As2, NdNi2Sn2, TbRu2Ge2, CeNi2Si2

---

### Tl2CeP2S7
Space group P2_1/c (No. 14), 48 atoms in the conventional cell
Cell: a = 9.299 Å, b = 6.686 Å, c = 20.297 Å, β = 108.35 °
Ce ×4 at 0.6620 0.0279 0.3495
Tl ×4 at 0.1819 0.5129 0.8153
Tl ×4 at 0.2431 0.0206 0.9900
P ×4 at 0.5686 0.9883 0.1656
P ×4 at 0.9689 0.4882 0.0474
S ×4 at 0.0803 0.2471 0.0989
S ×4 at 0.2201 0.9939 0.7657
S ×4 at 0.4141 0.9380 0.2175
S ×4 at 0.5207 0.2372 0.1049
S ×4 at 0.9510 0.2401 0.3979
S ×4 at 0.2578 0.9668 0.4875
S ×4 at 0.5525 0.7472 0.6003
Volume 299.4 Å³ per formula unit, formation energy -243 kcal/mol

---

### TlCeP2Se6
Space group P2_1/c (No. 14), 40 atoms in the conventional cell
Cell: a = 12.223 Å, b = 7.713 Å, c = 11.776 Å, β = 109.75 °
Ce ×4 at 0.6514 0.1034 0.9055
Tl ×4 at 0.8697 0.9081 0.6237
P ×4 at 0.3213 0.0978 0.7535
P ×4 at 0.7948 0.3827 0.7342
Se ×4 at 0.8763 0.2889 0.9180
Se ×4 at 0.6725 0.1857 0.6343
Se ×4 at 0.7915 0.7918 0.8622
Se ×4 at 0.5527 0.4741 0.8174
Se ×4 at 0.4089 0.1926 0.9375
Se ×4 at 0.8961 0.4845 0.6309
Volume 261.2 Å³ per formula unit, formation energy -180 kcal/mol

---

### CeZn3P3
Space group P6_3/mmc (No. 194), 14 atoms in the conventional cell
Cell: a = 4.037 Å, c = 20.030 Å
Ce ×2 at 0.0000 0.0000 0.5000
Zn ×2 at 0.6667 0.3333 0.2500
Zn ×4 at 0.6667 0.3333 0.6303
P ×4 at 0.6667 0.3333 0.0873
P ×2 at 0.6667 0.3333 0.7500
Volume 141.4 Å³ per formula unit, formation energy -117 kcal/mol
Same arrangement of atoms: ErZn3P3, SmZn3P3, NdZn3P3, DyZn3P3

---

### CePa3
Space group Pm-3m (No. 221), 4 atoms in the conventional cell
Cell: a = 4.688 Å
Ce ×1 at 0.5000 0.5000 0.5000
Pa ×3 at 0.5000 0.0000 0.0000
Volume 103.1 Å³ per formula unit, formation energy 5 kcal/mol
Same arrangement of atoms: CeTh3, CsPa3

---

### Ce5Pb3
Space group P6_3/mcm (No. 193), 16 atoms in the conventional cell
Cell: a = 9.413 Å, c = 6.768 Å
Ce ×4 at 0.6667 0.3333 0.0000
Ce ×6 at 0.7557 0.7557 0.7500
Pb ×6 at 0.3920 0.3920 0.7500
Volume 259.7 Å³ per formula unit, formation energy -133 kcal/mol
Same arrangement of atoms: La5Bi3, Nd5Sb3, Y5Sn3, Sc5Sn3

---

### Ce3Pb
Space group Pm-3m (No. 221), 4 atoms in the conventional cell
Cell: a = 4.910 Å
Ce ×3 at 0.0000 0.5000 0.5000
Pb ×1 at 0.0000 0.0000 0.0000
Volume 118.4 Å³ per formula unit, formation energy -44 kcal/mol
Same arrangement of atoms: La3In, EuTh3, La3Hf, Pr3Pb